Crystal structures (computed, ±0.03 eV per atom)

Li4CuV5ClO15
Space group P4 (No. 75), 26 atoms in the conventional cell
Cell: a = 8.311 Å, c = 5.018 Å
Li ×4 at 0.7377 0.6416 0.4654
V ×4 at 0.1307 0.6444 0.9206
V ×1 at 0.0000 0.0000 0.8140
Cu ×1 at 0.5000 0.5000 0.7758
Cl ×1 at 0.5000 0.5000 0.2494
O ×2 at 0.0000 0.5000 0.0739
O ×4 at 0.2687 0.5528 0.7118
O ×4 at 0.2248 0.7409 0.1538
O ×4 at 0.0199 0.7791 0.7270
O ×1 at 0.0000 0.0000 0.1272
Volume 346.7 Å³ per formula unit, formation energy -57.08 eV per formula unit

---

Li2CuSbCl6
Space group Fm-3m (No. 225), 40 atoms in the conventional cell
Cell: a = 10.121 Å
Li ×8 at 0.7500 0.7500 0.2500
Cu ×4 at 0.5000 0.5000 0.0000
Sb ×4 at 0.0000 0.5000 0.0000
Cl ×24 at 0.7575 0.0000 0.0000
Volume 259.2 Å³ per formula unit, formation energy -10.55 eV per formula unit
Same arrangement of atoms: Na2CuSbF6

---

MgCu4Cl2O6
Space group C2/m (No. 12), 26 atoms in the conventional cell
Cell: a = 10.516 Å, b = 6.129 Å, c = 5.508 Å, β = 119.79 °
Mg ×2 at 0.5000 0.5000 0.5000
Cu ×2 at 0.0000 0.5000 0.0000
Cu ×4 at 0.7500 0.7500 0.5000
Cu ×2 at 0.0000 0.5000 0.5000
Cl ×4 at 0.2866 0.5000 0.9029
O ×8 at 0.0451 0.7087 0.3132
O ×4 at 0.2777 0.5000 0.3455
Volume 154.1 Å³ per formula unit, formation energy -11.18 eV per formula unit

---

MgCu3TeS3Cl
Space group P1 (No. 1), 9 atoms in the conventional cell
Cell: a = 4.035 Å, b = 6.492 Å, c = 7.160 Å, α = 94.97 °, β = 104.16 °, γ = 93.60 °
Mg ×1 at 0.1780 0.7474 0.4138
Cu ×1 at 0.7692 0.1766 0.1738
Cu ×1 at 0.4394 0.5005 0.9859
Cu ×1 at 0.8749 0.8179 0.9663
Te ×1 at 0.1194 0.2241 0.7082
S ×1 at 0.3815 0.9790 0.9320
S ×1 at 0.2530 0.1195 0.4005
S ×1 at 0.9943 0.5240 0.1167
Cl ×1 at 0.7368 0.6575 0.5682
Volume 180.5 Å³ per formula unit, formation energy -5.53 eV per formula unit

---

Cu2MnCl4
Space group Amm2 (No. 38), 14 atoms in the conventional cell
Cell: a = 3.856 Å, b = 10.599 Å, c = 7.012 Å
Mn ×2 at 0.5000 0.0000 0.7848
Cu ×4 at 0.0000 0.8383 0.3008
Cl ×4 at 0.5000 0.2316 0.7496
Cl ×2 at 0.0000 0.0000 0.5258
Cl ×2 at 0.0000 0.0000 0.0194
Volume 143.3 Å³ per formula unit, formation energy -7.82 eV per formula unit

---

CuN6Cl2
Space group P-1 (No. 2), 9 atoms in the conventional cell
Cell: a = 4.216 Å, b = 5.926 Å, c = 6.802 Å, α = 72.48 °, β = 80.86 °, γ = 69.76 °
Cu ×1 at 0.5000 0.5000 0.0000
N ×2 at 0.1726 0.8410 0.0058
N ×2 at 0.4083 0.9959 0.5670
N ×2 at 0.1688 0.0111 0.0816
Cl ×2 at 0.7847 0.5320 0.2335
Volume 151.8 Å³ per formula unit, formation energy 5.54 eV per formula unit

---

CuN2Cl4O2
Space group P-1 (No. 2), 9 atoms in the conventional cell
Cell: a = 4.307 Å, b = 6.938 Å, c = 6.979 Å, α = 114.00 °, β = 101.36 °, γ = 103.75 °
Cu ×1 at 0.0000 0.0000 0.0000
N ×2 at 0.1870 0.7487 0.5010
Cl ×2 at 0.6933 0.2394 0.9749
Cl ×2 at 0.1982 0.2729 0.5278
O ×2 at 0.6596 0.7573 0.9676
Volume 174.6 Å³ per formula unit, formation energy 6.30 eV per formula unit

---

CuN2Cl4O2
Space group P2_1 (No. 4), 18 atoms in the conventional cell
Cell: a = 6.414 Å, b = 8.318 Å, c = 7.461 Å, β = 111.36 °
Cu ×2 at 0.2517 0.4999 0.2502
N ×2 at 0.8294 0.9686 0.2652
N ×2 at 0.3301 0.5320 0.7656
Cl ×2 at 0.1878 0.2659 0.3388
Cl ×2 at 0.3153 0.7339 0.1615
Cl ×2 at 0.7214 0.4015 0.4281
Cl ×2 at 0.7820 0.5984 0.0719
O ×2 at 0.9897 0.5848 0.2729
O ×2 at 0.4864 0.9152 0.7729
Volume 185.3 Å³ per formula unit, formation energy -0.08 eV per formula unit